# Relaxed crystal structure (computed, ±3 kJ/mol per atom)

BaBi2S4
Space group P1 (No. 1), 84 atoms in the conventional cell
Cell: a = 4.152 Å, b = 25.247 Å, c = 25.249 Å, α = 60.01 °, β = 89.99 °, γ = 89.98 °
Ba: neighbours 8 S at 3.13–3.41 Å
Bi: neighbours 5 to 6 S at 2.52–3.18 Å
S: neighbours 1 to 4 Bi at 2.52–3.18 Å, 0 to 4 Ba at 3.13–3.41 Å
Volume 191.1 Å³ per formula unit, formation energy -642 kJ/mol